Relaxed crystal structures (computed, machine-learned potential, ±3 kJ/mol per atom)

### LiInMo2O8
Space group C2/c (No. 15), 48 atoms in the conventional cell
Cell: a = 9.481 Å, b = 11.450 Å, c = 4.971 Å, β = 91.43 °
Li ×4 at 0.0000 0.5888 0.2500; neighbours 6 O at 2.06–2.21 Å
In ×4 at 0.0000 0.9076 0.7500; neighbours 6 O at 2.09–2.26 Å
Mo ×8 at 0.2311 0.3426 0.2499; neighbours 6 O at 1.71–2.33 Å
O ×8 at 0.8769 0.5584 0.9079; neighbours 1 Mo at 1.71 Å, 2 Li at 2.07–2.21 Å
O ×8 at 0.1378 0.3062 0.5446; neighbours 2 Mo at 1.78–2.33 Å, 1 Li at 2.06 Å
O ×8 at 0.3768 0.5640 0.8884; neighbours 1 Mo at 1.86 Å, 2 In at 2.14–2.26 Å
O ×8 at 0.1472 0.8001 0.5670; neighbours 2 Mo at 2.02 Å, 1 In at 2.09 Å
Volume 134.9 Å³ per formula unit, formation energy -2411 kJ/mol

### Ti2PTe2
Space group R-3m (No. 166), 15 atoms in the conventional cell
Cell: a = 3.621 Å, c = 28.411 Å
Ti ×6 at 0.6667 0.3333 0.9531; neighbours 3 P at 2.48 Å, 3 Te at 2.76 Å, 9 Ti at 3.39–3.62 Å
Te ×6 at 0.3333 0.6667 0.8895; neighbours 3 Ti at 2.76 Å
P ×3 at 0.3333 0.6667 0.6667; neighbours 6 Ti at 2.48 Å
Volume 107.6 Å³ per formula unit, formation energy -481 kJ/mol
Same arrangement of atoms: Hf2SiTe2, Zr2PTe2

Relaxed crystal structures (±0.03 eV per atom)

Li2AgF5
Space group P2_1/c (No. 14), 32 atoms in the conventional cell
Cell: a = 5.199 Å, b = 10.026 Å, c = 7.757 Å, β = 112.90 °
Li ×4 at 0.1182 0.7087 0.5972; neighbours 5 F at 1.80–2.08 Å
Li ×4 at 0.3842 0.3110 0.9937; neighbours 4 F at 1.74–1.99 Å
Ag ×4 at 0.3391 0.9856 0.7740; neighbours 5 F at 1.90–2.55 Å
F ×4 at 0.1462 0.8679 0.8744; neighbours 1 Ag at 1.90 Å, 1 Li at 1.95 Å
F ×4 at 0.0691 0.1407 0.5043; neighbours 2 Li at 1.74–1.80 Å, 1 Ag at 2.55 Å
F ×4 at 0.2447 0.1294 0.9021; neighbours 1 Ag at 1.92 Å, 2 Li at 1.99–2.05 Å
F ×4 at 0.3966 0.5896 0.7889; neighbours 2 Li at 1.91–2.01 Å, 1 Ag at 1.93 Å
F ×4 at 0.4681 0.8321 0.6874; neighbours 2 Li at 1.86–2.08 Å, 1 Ag at 1.90 Å
Volume 93.1 Å³ per formula unit, formation energy -15.99 eV per formula unit

CaMn2P4O14
Space group P1 (No. 1), 21 atoms in the conventional cell
Cell: a = 5.186 Å, b = 5.991 Å, c = 10.214 Å, α = 74.73 °, β = 86.96 °, γ = 74.71 °
Ca ×1 at 0.4193 0.7353 0.5458; neighbours 6 O at 2.27–2.57 Å
Mn ×1 at 0.4989 0.6757 0.1822; neighbours 5 O at 1.85–2.10 Å
Mn ×1 at 0.5173 0.3246 0.8268; neighbours 5 O at 1.87–2.10 Å
P ×1 at 0.9444 0.7739 0.3261; neighbours 4 O at 1.49–1.62 Å
P ×1 at 0.3539 0.8480 0.8767; neighbours 4 O at 1.50–1.57 Å
P ×1 at 0.6365 0.1725 0.1355; neighbours 4 O at 1.51–1.57 Å
P ×1 at 0.0667 0.2324 0.6692; neighbours 4 O at 1.48–1.63 Å
O ×1 at 0.2461 0.6911 0.3489; neighbours 1 P at 1.52 Å, 1 Mn at 2.10 Å, 1 Ca at 2.35 Å
O ×1 at 0.8395 0.6072 0.2645; neighbours 1 P at 1.53 Å, 1 Mn at 1.89 Å
O ×1 at 0.4406 0.6691 0.7897; neighbours 1 P at 1.53 Å, 1 Mn at 1.93 Å, 1 Ca at 2.42 Å
O ×1 at 0.4575 0.0070 0.1424; neighbours 1 P at 1.51 Å, 1 Mn at 1.87 Å
O ×1 at 0.6973 0.2909 0.9899; neighbours 1 P at 1.53 Å, 1 Mn at 1.89 Å
O ×1 at 0.1786 0.1073 0.5635; neighbours 1 P at 1.48 Å, 1 Ca at 2.30 Å
O ×1 at 0.0851 0.0306 0.8130; neighbours 2 P at 1.57–1.63 Å
O ×1 at 0.9122 0.0172 0.2057; neighbours 2 P at 1.57–1.62 Å
O ×1 at 0.7955 0.8247 0.4482; neighbours 1 P at 1.49 Å, 1 Ca at 2.27 Å
O ×1 at 0.2943 0.7280 0.0192; neighbours 1 P at 1.50 Å, 1 Mn at 1.93 Å
O ×1 at 0.5584 0.9937 0.8643; neighbours 1 P at 1.52 Å, 1 Mn at 1.87 Å
O ×1 at 0.5180 0.3521 0.2159; neighbours 1 P at 1.51 Å, 1 Mn at 1.85 Å
O ×1 at 0.2356 0.3966 0.6949; neighbours 1 P at 1.56 Å, 1 Mn at 1.92 Å, 1 Ca at 2.57 Å
O ×1 at 0.7731 0.3637 0.6609; neighbours 1 P at 1.51 Å, 1 Mn at 2.10 Å, 1 Ca at 2.53 Å
Volume 295.3 Å³ per formula unit, formation energy -53.00 eV per formula unit